Crystal structures (calculated, machine-learned potential, ±1.2 kcal/mol per atom)

### Co19Te34
Space group P-1 (No. 2), 53 atoms in the conventional cell
Cell: a = 8.471 Å, b = 9.288 Å, c = 14.681 Å, α = 89.97 °, β = 86.71 °, γ = 79.46 °
Co ×2 at 0.9114 0.7665 0.8553; neighbours 6 Te at 2.53–2.55 Å
Co ×2 at 0.1455 0.0569 0.9126; neighbours 6 Te at 2.53–2.57 Å
Co ×2 at 0.3802 0.3497 0.9701; neighbours 6 Te at 2.53–2.56 Å
Co ×2 at 0.3214 0.5307 0.2054; neighbours 6 Te at 2.56–2.57 Å, 1 Co at 2.70 Å
Co ×2 at 0.5592 0.8230 0.2646; neighbours 6 Te at 2.53–2.56 Å
Co ×2 at 0.7960 0.1167 0.3236; neighbours 6 Te at 2.55–2.57 Å, 1 Co at 2.70 Å
Co ×2 at 0.0289 0.4136 0.3848; neighbours 6 Te at 2.54–2.56 Å
Co ×2 at 0.2623 0.7013 0.4425; neighbours 6 Te at 2.53–2.60 Å
Co ×1 at 0.5000 0.0000 0.5000; neighbours 6 Te at 2.53–2.56 Å
Co ×2 at 0.5587 0.3231 0.2640; neighbours 6 Te at 2.61 Å, 2 Co at 2.70 Å
Te ×2 at 0.4446 0.5892 0.9052; neighbours 4 Co at 2.55–2.61 Å
Te ×2 at 0.6785 0.8865 0.9611; neighbours 3 Co at 2.53–2.56 Å
Te ×2 at 0.6157 0.2311 0.8623; neighbours 3 Co at 2.55 Å
Te ×2 at 0.9131 0.1802 0.0195; neighbours 3 Co at 2.53 Å
Te ×2 at 0.8522 0.5272 0.9220; neighbours 3 Co at 2.55 Å
Te ×2 at 0.6219 0.0571 0.1956; neighbours 4 Co at 2.53–2.62 Å
Te ×2 at 0.8599 0.3558 0.2553; neighbours 4 Co at 2.55–2.62 Å
Te ×2 at 0.7932 0.7031 0.1564; neighbours 3 Co at 2.53–2.57 Å
Te ×2 at 0.0892 0.6511 0.3150; neighbours 3 Co at 2.54–2.56 Å
Te ×2 at 0.0288 0.9959 0.2143; neighbours 3 Co at 2.54–2.56 Å
Te ×2 at 0.3252 0.9435 0.3733; neighbours 3 Co at 2.56–2.60 Å
Te ×2 at 0.2574 0.2912 0.2739; neighbours 4 Co at 2.55–2.62 Å
Te ×2 at 0.5625 0.2363 0.4339; neighbours 4 Co at 2.53–2.62 Å
Te ×2 at 0.4957 0.5889 0.3333; neighbours 4 Co at 2.53–2.62 Å
Te ×2 at 0.7945 0.5353 0.4898; neighbours 3 Co at 2.53 Å
Te ×2 at 0.7339 0.8792 0.3915; neighbours 3 Co at 2.55 Å
Te ×2 at 0.0307 0.8262 0.5487; neighbours 3 Co at 2.54–2.56 Å
Volume 1133.7 Å³ per formula unit, formation energy -314 kcal/mol

---

### HfTaFe2
Space group P4/mmm (No. 123), 4 atoms in the conventional cell
Cell: a = 4.386 Å, c = 3.087 Å
Hf ×1 at 0.5000 0.5000 0.5000; neighbours 8 Fe at 2.68 Å, 2 Hf at 3.09 Å, 4 Ta at 3.10 Å
Ta ×1 at 0.0000 0.0000 0.5000; neighbours 8 Fe at 2.68 Å, 2 Ta at 3.09 Å, 4 Hf at 3.10 Å
Fe ×2 at 0.5000 0.0000 0.0000; neighbours 4 Hf at 2.68 Å, 4 Ta at 2.68 Å, 6 Fe at 3.09 Å
Volume 59.4 Å³ per formula unit, formation energy -17 kcal/mol
Same arrangement of atoms: Mg2RhCd, VRu2In, Zr2CoIr, Co2AlGa

Crystal structures (±0.05 eV/atom)

Ta6Fe7
Space group R-3m (No. 166), 39 atoms in the conventional cell
Cell: a = 4.863 Å, c = 26.801 Å
Ta ×6 at 0.0000 0.0000 0.8335; neighbours 9 Ta at 2.81–3.10 Å, 6 Fe at 2.83 Å
Ta ×6 at 0.6667 0.3333 0.9854; neighbours 4 Ta at 2.77–2.92 Å, 12 Fe at 2.78–2.92 Å
Ta ×6 at 0.6667 0.3333 0.8821; neighbours 8 Ta at 2.62–3.10 Å, 6 Fe at 2.69 Å
Fe ×3 at 0.3333 0.6667 0.6667; neighbours 6 Fe at 2.45 Å, 6 Ta at 2.84 Å
Fe ×18 at 0.6673 0.8336 0.7414; neighbours 5 Fe at 2.43–2.45 Å, 7 Ta at 2.69–2.92 Å
Volume 183.0 Å³ per formula unit, formation energy -0.179 eV/atom
Same arrangement of atoms: Nb6Co7, Mo6Co7, Nb6Ni7, Mo6Fe7

TiTa
Space group Cmmm (No. 65), 4 atoms in the conventional cell
Cell: a = 3.313 Å, b = 4.599 Å, c = 4.619 Å
Ta ×2 at 0.0000 0.5000 0.0000; neighbours 6 Ta at 2.83–3.31 Å, 8 Ti at 2.84–3.26 Å
Ti ×2 at 0.0000 0.0000 0.5000; neighbours 6 Ti at 2.83–3.31 Å, 8 Ta at 2.84–3.26 Å
Volume 35.2 Å³ per formula unit, formation energy 0.099 eV/atom

Fe10O9F11
Space group P1 (No. 1), 30 atoms in the conventional cell
Cell: a = 4.635 Å, b = 4.637 Å, c = 15.182 Å, α = 90.25 °, β = 90.14 °, γ = 92.87 °
Fe ×1 at 0.0010 0.0004 0.9999; neighbours 2 O at 1.90 Å, 4 F at 2.04–2.06 Å
Fe ×1 at 0.9778 0.9555 0.2057; neighbours 2 O at 1.85–1.89 Å, 4 F at 2.01–2.06 Å
Fe ×1 at 0.0407 0.0201 0.3960; neighbours 2 O at 1.84–1.89 Å, 4 F at 1.99–2.05 Å
Fe ×1 at 0.0023 0.9772 0.6051; neighbours 3 O at 1.89–1.93 Å, 3 F at 2.06–2.15 Å
Fe ×1 at 0.0430 0.0155 0.7941; neighbours 2 O at 1.85 Å, 4 F at 2.02–2.08 Å
Fe ×1 at 0.5166 0.5074 0.0928; neighbours 3 O at 1.89–1.94 Å, 3 F at 2.05–2.18 Å
Fe ×1 at 0.4955 0.4786 0.5075; neighbours 3 O at 1.87–1.95 Å, 3 F at 2.04–2.16 Å
Fe ×1 at 0.4685 0.5273 0.3002; neighbours 3 O at 1.89–1.93 Å, 3 F at 2.05–2.19 Å
Fe ×1 at 0.4656 0.5147 0.6948; neighbours 4 O at 1.90–1.98 Å, 2 F at 2.17 Å
Fe ×1 at 0.4943 0.4836 0.9043; neighbours 3 O at 1.91–1.97 Å, 3 F at 2.04–2.11 Å
O ×1 at 0.1877 0.8085 0.3009; neighbours 3 Fe at 1.89 Å
O ×1 at 0.1931 0.8077 0.7009; neighbours 3 Fe at 1.86–1.90 Å
O ×1 at 0.3025 0.2950 0.0019; neighbours 3 Fe at 1.90–1.93 Å
O ×1 at 0.3171 0.3180 0.4001; neighbours 3 Fe at 1.84–1.95 Å
O ×1 at 0.2877 0.2935 0.5984; neighbours 3 Fe at 1.87–1.94 Å
O ×1 at 0.3179 0.3181 0.8011; neighbours 3 Fe at 1.85–1.96 Å
O ×1 at 0.7070 0.6987 0.9981; neighbours 3 Fe at 1.89–1.97 Å
O ×1 at 0.6778 0.6791 0.1998; neighbours 3 Fe at 1.85–1.94 Å
O ×1 at 0.6936 0.6966 0.5978; neighbours 3 Fe at 1.89–1.98 Å
F ×1 at 0.1929 0.7958 0.1034; neighbours 3 Fe at 2.01–2.07 Å
F ×1 at 0.1973 0.8032 0.4968; neighbours 3 Fe at 1.99–2.10 Å
F ×1 at 0.2051 0.8067 0.8978; neighbours 3 Fe at 2.02–2.06 Å
F ×1 at 0.2797 0.2905 0.1990; neighbours 3 Fe at 2.04–2.18 Å
F ×1 at 0.7058 0.7152 0.4010; neighbours 3 Fe at 2.05–2.16 Å
F ×1 at 0.7088 0.7151 0.8028; neighbours 3 Fe at 2.04–2.17 Å
F ×1 at 0.8008 0.1854 0.1052; neighbours 3 Fe at 2.05 Å
F ×1 at 0.8106 0.1900 0.4958; neighbours 3 Fe at 2.03–2.15 Å
F ×1 at 0.7955 0.2010 0.3009; neighbours 3 Fe at 2.04–2.19 Å
F ×1 at 0.8143 0.1975 0.8960; neighbours 3 Fe at 2.04–2.08 Å
F ×1 at 0.7994 0.2039 0.7019; neighbours 3 Fe at 2.02–2.17 Å
Volume 325.8 Å³ per formula unit, formation energy -2.107 eV/atom

Mg149Te
Space group P-6m2 (No. 187), 150 atoms in the conventional cell
Cell: a = 15.900 Å, c = 15.565 Å
Mg ×6 at 0.4648 0.3349 0.5000; neighbours 11 Mg at 3.14–3.26 Å, 1 Te at 3.22 Å
Mg ×3 at 0.0670 0.5335 0.5000; neighbours 12 Mg at 3.14–3.19 Å
Mg ×3 at 0.2669 0.5337 0.5000; neighbours 12 Mg at 3.17 Å
Mg ×3 at 0.8660 0.7320 0.5000; neighbours 12 Mg at 3.16–3.20 Å
Mg ×6 at 0.6669 0.7348 0.5000; neighbours 12 Mg at 3.14–3.19 Å
Mg ×3 at 0.0666 0.9334 0.5000; neighbours 12 Mg at 3.17–3.20 Å
Mg ×2 at 0.3333 0.6667 0.6666; neighbours 12 Mg at 3.17 Å
Mg ×12 at 0.3332 0.4665 0.6665; neighbours 12 Mg at 3.18 Å
Mg ×6 at 0.9331 0.8662 0.6663; neighbours 12 Mg at 3.17–3.19 Å
Mg ×12 at 0.9332 0.6661 0.6664; neighbours 12 Mg at 3.16–3.19 Å
Mg ×6 at 0.1333 0.8667 0.6668; neighbours 12 Mg at 3.17–3.19 Å
Mg ×6 at 0.9334 0.4667 0.6672; neighbours 12 Mg at 3.17–3.19 Å
Mg ×6 at 0.7341 0.4683 0.6694; neighbours 11 Mg at 3.15–3.23 Å, 1 Te at 3.23 Å
Mg ×2 at 0.6667 0.3333 0.8325; neighbours 12 Mg at 3.15–3.19 Å
Mg ×6 at 0.8664 0.7328 0.8328; neighbours 12 Mg at 3.17–3.19 Å
Mg ×6 at 0.4666 0.5334 0.8331; neighbours 12 Mg at 3.17 Å
Mg ×6 at 0.2667 0.5333 0.8331; neighbours 12 Mg at 3.18 Å
Mg ×6 at 0.8667 0.9333 0.8330; neighbours 12 Mg at 3.17–3.19 Å
Mg ×12 at 0.0667 0.3333 0.8334; neighbours 12 Mg at 3.18 Å
Mg ×12 at 0.4663 0.3334 0.8345; neighbours 12 Mg at 3.16–3.19 Å
Mg ×3 at 0.7333 0.4665 0.0000; neighbours 12 Mg at 3.17–3.19 Å
Mg ×6 at 0.3332 0.4666 0.0000; neighbours 12 Mg at 3.17 Å
Mg ×3 at 0.9339 0.4670 0.0000; neighbours 12 Mg at 3.17–3.19 Å
Mg ×1 at 0.3333 0.6667 0.0000; neighbours 12 Mg at 3.18 Å
Mg ×6 at 0.7336 0.6671 0.0000; neighbours 12 Mg at 3.16–3.19 Å
Mg ×3 at 0.1332 0.8668 0.0000; neighbours 12 Mg at 3.17 Å
Mg ×3 at 0.9334 0.8668 0.0000; neighbours 12 Mg at 3.18 Å
Te ×1 at 0.6667 0.3333 0.5000; neighbours 12 Mg at 3.22 Å
Volume 3408.0 Å³ per formula unit, formation energy -0.004 eV/atom
Same arrangement of atoms: Mg149Mo, Mg149Y, Mg149Au, Mg149Bi

LiCoPO4
Space group P2_1/c (No. 14), 84 atoms in the conventional cell
Cell: a = 8.624 Å, b = 7.767 Å, c = 17.074 Å, β = 120.04 °
Li ×4 at 0.2995 0.0380 0.5581; neighbours 4 O at 2.00–2.09 Å
Li ×4 at 0.6261 0.9460 0.9072; neighbours 4 O at 2.01–2.13 Å
Li ×4 at 0.0096 0.1828 0.2478; neighbours 3 O at 1.82 Å
Co ×4 at 0.6273 0.7382 0.0969; neighbours 4 O at 1.96 Å
Co ×4 at 0.3103 0.7728 0.7281; neighbours 4 O at 1.94–2.00 Å
Co ×4 at 0.0397 0.7296 0.4338; neighbours 4 O at 1.96–2.00 Å
P ×4 at 0.6485 0.3312 0.0915; neighbours 4 O at 1.53 Å
P ×4 at 0.3201 0.1620 0.7207; neighbours 4 O at 1.53 Å
P ×4 at 0.0523 0.3360 0.4260; neighbours 4 O at 1.53–1.54 Å
O ×4 at 0.4256 0.5029 0.8909; neighbours 1 P at 1.53 Å, 1 Co at 1.96 Å, 1 Li at 2.09 Å
O ×4 at 0.4292 0.1260 0.8235; neighbours 1 P at 1.55 Å, 1 Co at 1.97 Å, 1 Li at 2.11 Å
O ×4 at 0.0960 0.2127 0.5054; neighbours 1 P at 1.54 Å, 1 Co at 1.96 Å, 1 Li at 2.04 Å
O ×4 at 0.1482 0.6260 0.6287; neighbours 1 P at 1.53 Å, 1 Co at 1.94 Å
O ×4 at 0.5118 0.7879 0.9669; neighbours 1 P at 1.54 Å, 1 Co at 1.96 Å, 1 Li at 2.13 Å
O ×4 at 0.2763 0.9931 0.6670; neighbours 1 P at 1.53 Å, 1 Co at 1.95 Å, 1 Li at 2.00 Å
O ×4 at 0.7722 0.2404 0.1817; neighbours 1 P at 1.54 Å, 1 Li at 1.83 Å, 1 Co at 2.00 Å
O ×4 at 0.8561 0.7471 0.3028; neighbours 1 P at 1.54 Å, 1 Li at 1.83 Å, 1 Co at 2.00 Å
O ×4 at 0.1567 0.5039 0.4664; neighbours 1 P at 1.54 Å, 1 Co at 1.96 Å, 1 Li at 2.08 Å
O ×4 at 0.7533 0.3719 0.0424; neighbours 1 P at 1.54 Å, 1 Co at 1.96 Å, 1 Li at 2.01 Å
O ×4 at 0.5712 0.7750 0.8080; neighbours 1 P at 1.53 Å, 1 Co at 1.96 Å, 1 Li at 2.01 Å
O ×4 at 0.8836 0.7525 0.1346; neighbours 1 P at 1.54 Å, 1 Li at 1.82 Å, 1 Co at 1.97 Å
Volume 82.5 Å³ per formula unit, formation energy -2.268 eV/atom

BaNd2MnS5
Space group I4/mcm (No. 140), 36 atoms in the conventional cell
Cell: a = 7.797 Å, c = 13.696 Å
Ba ×4 at 0.0000 0.0000 0.2500; neighbours 10 S at 3.37–3.42 Å
Nd ×8 at 0.6605 0.8395 0.5000; neighbours 8 S at 2.74–3.04 Å
Mn ×4 at 0.0000 0.5000 0.2500; neighbours 4 S at 2.34 Å
S ×16 at 0.8470 0.3470 0.1321; neighbours 1 Mn at 2.34 Å, 3 Nd at 2.74–3.04 Å, 2 Ba at 3.37 Å
S ×4 at 0.0000 0.0000 0.5000; neighbours 4 Nd at 2.93 Å, 2 Ba at 3.42 Å
Volume 208.1 Å³ per formula unit, formation energy -2.156 eV/atom
Same arrangement of atoms: BaZnPr2S5, BaCoLa2S5, BaZnCe2S5, BaCe2FeS5

SrMg6VO8
Space group P4/mmm (No. 123), 16 atoms in the conventional cell
Cell: a = 4.417 Å, c = 8.636 Å
Sr ×1 at 0.5000 0.5000 0.0000; neighbours 6 O at 2.21–2.36 Å
Mg ×1 at 0.0000 0.0000 0.5000; neighbours 6 O at 2.11–2.21 Å
Mg ×1 at 0.5000 0.5000 0.5000; neighbours 6 O at 1.96–2.21 Å
Mg ×4 at 0.0000 0.5000 0.2618; neighbours 6 O at 2.06–2.26 Å
V ×1 at 0.0000 0.0000 0.0000; neighbours 6 O at 2.21 Å
O ×2 at 0.0000 0.0000 0.2555; neighbours 5 Mg at 2.11–2.21 Å, 1 V at 2.21 Å
O ×2 at 0.5000 0.5000 0.2733; neighbours 5 Mg at 1.96–2.21 Å, 1 Sr at 2.36 Å
O ×2 at 0.0000 0.5000 0.0000; neighbours 2 Sr at 2.21 Å, 2 V at 2.21 Å, 2 Mg at 2.26 Å
O ×2 at 0.0000 0.5000 0.5000; neighbours 6 Mg at 2.06–2.21 Å
Volume 168.5 Å³ per formula unit, formation energy -2.795 eV/atom
Same arrangement of atoms: KMg6CoO8, Mg6ZnTiO8, Mg6CdMnO8, LiMg6GaO8

NdSeClO3
Space group Pnma (No. 62), 48 atoms in the conventional cell
Cell: a = 11.065 Å, b = 5.300 Å, c = 13.464 Å
Nd ×4 at 0.4299 0.7500 0.3559; neighbours 4 O at 2.38–2.41 Å, 5 Cl at 2.76–3.54 Å
Nd ×4 at 0.9291 0.2500 0.5997; neighbours 8 O at 2.37–2.83 Å, 1 Cl at 2.88 Å
Se ×4 at 0.2407 0.2500 0.4710; neighbours 3 O at 1.70–1.72 Å
Se ×4 at 0.1541 0.7500 0.6838; neighbours 3 O at 1.67–1.72 Å
Cl ×4 at 0.1694 0.7500 0.2027; neighbours 3 Nd at 2.76–3.54 Å
Cl ×4 at 0.4788 0.7500 0.5700; neighbours 3 Nd at 2.93–3.01 Å
O ×4 at 0.6596 0.7500 0.9398; neighbours 1 Se at 1.67 Å, 1 Nd at 2.37 Å
O ×4 at 0.5857 0.2500 0.0272; neighbours 1 Se at 1.72 Å, 3 Nd at 2.43–2.83 Å
O ×8 at 0.0579 0.5029 0.7074; neighbours 1 Se at 1.72 Å, 2 Nd at 2.41–2.44 Å
O ×8 at 0.7417 0.5048 0.6087; neighbours 1 Se at 1.70 Å, 2 Nd at 2.38–2.48 Å
Volume 98.7 Å³ per formula unit, formation energy -2.275 eV/atom